# Crystal structures (calculated, machine-learned potential, ±0.07 eV/atom)

YThRh8B8
Space group P-4m2 (No. 115), 18 atoms in the conventional cell
Cell: a = 5.311 Å, c = 7.463 Å
Y ×1 at 0.5000 0.5000 0.0000
Th ×1 at 0.0000 0.0000 0.5000
B ×4 at 0.8315 0.5000 0.6511
B ×4 at 0.0000 0.3306 0.1501
Rh ×4 at 0.2508 0.5000 0.3530
Rh ×4 at 0.0000 0.7500 0.8578
Volume 210.5 Å³ per formula unit, formation energy -0.580 eV/atom
Same arrangement of atoms: HoScRh8B8, ThScRh8B8

Ti2Rh6B
Space group Fm-3m (No. 225), 36 atoms in the conventional cell
Cell: a = 7.810 Å
Ti ×8 at 0.7500 0.2500 0.7500
B ×4 at 0.5000 0.0000 0.0000
Rh ×24 at 0.5000 0.2584 0.0000
Volume 119.1 Å³ per formula unit, formation energy -0.669 eV/atom

TiRh18Zn10B8
Space group P4/mbm (No. 127), 74 atoms in the conventional cell
Cell: a = 17.671 Å, c = 2.866 Å
Ti ×2 at 0.0000 0.0000 0.0000
Zn ×4 at 0.5508 0.0508 0.0000
Zn ×8 at 0.0318 0.1883 0.0000
Zn ×4 at 0.2100 0.7100 0.0000
Zn ×4 at 0.6682 0.1682 0.0000
B ×8 at 0.3353 0.0386 0.0000
B ×8 at 0.1704 0.1265 0.0000
Rh ×8 at 0.2562 0.0880 0.5000
Rh ×8 at 0.0480 0.3253 0.5000
Rh ×8 at 0.1598 0.2120 0.5000
Rh ×8 at 0.0997 0.0673 0.5000
Rh ×4 at 0.0813 0.5813 0.5000
Volume 447.4 Å³ per formula unit, formation energy -0.466 eV/atom
Same arrangement of atoms: MnRh18Zn10B8, VRh18Zn10B8

Tm2RhB6
Space group Pbam (No. 55), 36 atoms in the conventional cell
Cell: a = 9.068 Å, b = 11.410 Å, c = 3.573 Å
Tm ×4 at 0.8219 0.9139 0.5000
Tm ×4 at 0.9442 0.6264 0.5000
B ×4 at 0.6081 0.9704 0.0000
B ×4 at 0.6326 0.8165 0.0000
B ×4 at 0.5534 0.5658 0.0000
B ×4 at 0.9820 0.7872 0.0000
B ×4 at 0.7488 0.5789 0.0000
B ×4 at 0.7930 0.7355 0.0000
Rh ×4 at 0.6388 0.6790 0.5000
Volume 92.4 Å³ per formula unit, formation energy -0.721 eV/atom

TmRhB4
Space group Pbam (No. 55), 24 atoms in the conventional cell
Cell: a = 5.911 Å, b = 11.457 Å, c = 3.494 Å
Tm ×4 at 0.1310 0.1489 0.5000
B ×4 at 0.7926 0.1867 0.0000
B ×4 at 0.8650 0.0308 0.0000
B ×4 at 0.0229 0.6929 0.0000
B ×4 at 0.1133 0.5474 0.0000
Rh ×4 at 0.6418 0.0946 0.5000
Volume 59.2 Å³ per formula unit, formation energy -0.660 eV/atom

Tm2Rh9B6
Space group P6/mmm (No. 191), 17 atoms in the conventional cell
Cell: a = 5.528 Å, c = 8.488 Å
Tm ×2 at 0.0000 0.0000 0.7045
B ×2 at 0.3333 0.6667 0.0000
B ×4 at 0.3333 0.6667 0.6677
Rh ×6 at 0.5000 0.0000 0.8355
Rh ×3 at 0.5000 0.0000 0.5000
Volume 224.6 Å³ per formula unit, formation energy -0.601 eV/atom
Same arrangement of atoms: Ho2Rh9B6, Dy2Rh9B6, Er2Rh9B6, Lu2Rh9B6

TmRh3B2
Space group P6/mmm (No. 191), 6 atoms in the conventional cell
Cell: a = 5.354 Å, c = 3.090 Å
Tm ×1 at 0.0000 0.0000 0.5000
B ×2 at 0.3333 0.6667 0.5000
Rh ×3 at 0.0000 0.5000 0.0000
Volume 76.7 Å³ per formula unit, formation energy -0.716 eV/atom
Same arrangement of atoms: SmIr3B2, TbRh3B2, PuIr3B2, YRh3B2

U5Rh15B4
Space group P4/mmm (No. 123), 24 atoms in the conventional cell
Cell: a = 4.171 Å, c = 20.475 Å
U ×2 at 0.5000 0.5000 0.9077
U ×2 at 0.5000 0.5000 0.2957
U ×1 at 0.5000 0.5000 0.5000
B ×2 at 0.0000 0.0000 0.1889
B ×2 at 0.0000 0.0000 0.3969
Rh ×2 at 0.0000 0.0000 0.9086
Rh ×2 at 0.0000 0.0000 0.2951
Rh ×1 at 0.0000 0.0000 0.5000
Rh ×2 at 0.0000 0.5000 0.0000
Rh ×4 at 0.0000 0.5000 0.1958
Rh ×4 at 0.0000 0.5000 0.3981
Volume 356.3 Å³ per formula unit, formation energy -0.644 eV/atom
Same arrangement of atoms: Lu5Rh15B4, Y5Rh15B4

---

# Crystal structures (±5 kJ/mol per atom)

### VRh18Zn10B8
Space group P4/mbm (No. 127), 74 atoms in the conventional cell
Cell: a = 17.675 Å, c = 2.853 Å
V ×2; neighbours 8 Rh at 2.54 Å, 2 V at 2.85 Å, 4 Zn at 3.38 Å
Zn ×4; neighbours 4 Zn at 2.53–2.95 Å, 2 B at 2.56 Å, 8 Rh at 2.61–2.80 Å
Zn ×8; neighbours 10 Rh at 2.70–2.85 Å, 2 Zn at 2.85 Å, 1 V at 3.38 Å
Zn ×4; neighbours 8 Rh at 2.66–2.72 Å, 3 Zn at 2.85–3.04 Å
Zn ×4; neighbours 8 Rh at 2.56 Å, 4 Zn at 2.85–3.04 Å
B ×8; neighbours 6 Rh at 2.10–2.18 Å, 1 Zn at 2.56 Å
B ×8; neighbours 6 Rh at 2.09–2.19 Å
Rh ×8; neighbours 4 B at 2.18 Å, 4 Zn at 2.66–2.81 Å, 6 Rh at 2.70–2.88 Å
Rh ×8; neighbours 2 B at 2.10 Å, 6 Zn at 2.56–2.82 Å, 6 Rh at 2.70–3.16 Å
Rh ×8; neighbours 2 B at 2.09 Å, 6 Zn at 2.56–2.72 Å, 6 Rh at 2.77–3.23 Å
Rh ×8; neighbours 2 B at 2.18 Å, 2 V at 2.54 Å, 4 Zn at 2.75–2.85 Å, 6 Rh at 2.78–2.97 Å
Rh ×4; neighbours 4 B at 2.18 Å, 4 Zn at 2.80 Å, 6 Rh at 2.82–2.88 Å
Volume 445.7 Å³ per formula unit, formation energy −1562 kJ/mol
Same arrangement of atoms: TiRh18Zn10B8, MnRh18Zn10B8

### YRhB4
Space group Pbam (No. 55), 24 atoms in the conventional cell
Cell: a = 5.940 Å, b = 11.519 Å, c = 3.532 Å
Y ×4; neighbours 14 B at 2.61–2.76 Å, 4 Rh at 2.96–3.11 Å, 5 Y at 3.53–3.77 Å
B ×4; neighbours 3 B at 1.78–1.87 Å, 2 Rh at 2.24 Å, 4 Y at 2.72–2.76 Å
B ×4; neighbours 3 B at 1.74–1.84 Å, 2 Rh at 2.32 Å, 4 Y at 2.72 Å
B ×4; neighbours 3 B at 1.76–1.87 Å, 2 Rh at 2.31 Å, 4 Y at 2.70–2.75 Å
B ×4; neighbours 3 B at 1.72–1.76 Å, 4 Rh at 2.39–2.41 Å, 2 Y at 2.61 Å
Rh ×4; neighbours 10 B at 2.24–2.41 Å, 3 Rh at 2.75–3.53 Å, 4 Y at 2.96–3.11 Å
Volume 60.4 Å³ per formula unit, formation energy −381 kJ/mol

### YRh3B2
Space group P6/mmm (No. 191), 6 atoms in the conventional cell
Cell: a = 5.363 Å, c = 3.110 Å
Y ×1; neighbours 6 B at 3.10 Å, 12 Rh at 3.10 Å, 2 Y at 3.11 Å
B ×2; neighbours 6 Rh at 2.19 Å, 3 Y at 3.10 Å
Rh ×3; neighbours 4 B at 2.19 Å, 6 Rh at 2.68–3.11 Å, 4 Y at 3.10 Å
Volume 77.5 Å³ per formula unit, formation energy −417 kJ/mol
Same arrangement of atoms: TmRh3B2, GdIr3B2, HoRh3B2, DyIr3B2

### YRh4B4
Space group P4_2/nmc (No. 137), 18 atoms in the conventional cell
Cell: a = 5.291 Å, c = 7.380 Å
Y ×2; neighbours 12 Rh at 2.93–3.15 Å, 12 B at 3.00–3.12 Å
B ×8; neighbours 1 B at 1.80 Å, 5 Rh at 2.19–2.22 Å, 3 Y at 3.00–3.12 Å
Rh ×8; neighbours 5 B at 2.19–2.22 Å, 6 Rh at 2.63–3.06 Å, 3 Y at 2.93–3.15 Å
Volume 103.3 Å³ per formula unit, formation energy −510 kJ/mol
Same arrangement of atoms: TbCo4B4, SmRh4B4, ErCo4B4

### Y5Rh15B4
Space group P4/mmm (No. 123), 24 atoms in the conventional cell
Cell: a = 4.150 Å, c = 20.348 Å
Y ×2; neighbours 12 Rh at 2.86–2.94 Å, 6 Y at 3.93–4.15 Å
Y ×2; neighbours 12 Rh at 2.92–2.93 Å, 6 Y at 4.09–4.15 Å
Y ×1; neighbours 12 Rh at 2.93 Å, 6 Y at 4.12–4.15 Å
B ×2; neighbours 6 Rh at 2.02–2.18 Å
B ×2; neighbours 6 Rh at 2.07–2.10 Å
Rh ×2; neighbours 1 B at 2.02 Å, 8 Rh at 2.75–3.02 Å, 4 Y at 2.94 Å
Rh ×2; neighbours 2 B at 2.07–2.18 Å, 8 Rh at 2.88–2.96 Å, 4 Y at 2.93 Å
Rh ×1; neighbours 2 B at 2.10 Å, 8 Rh at 2.93 Å, 4 Y at 2.93 Å
Rh ×2; neighbours 8 Rh at 2.75–2.93 Å, 4 Y at 2.86 Å
Rh ×4; neighbours 2 B at 2.08 Å, 8 Rh at 2.88–3.02 Å, 4 Y at 2.91 Å
Rh ×4; neighbours 2 B at 2.08 Å, 4 Y at 2.92 Å, 8 Rh at 2.93–2.96 Å
Volume 350.4 Å³ per formula unit, formation energy −1699 kJ/mol
Same arrangement of atoms: U5Rh15B4, Lu5Rh15B4

### Y2Rh9B6
Space group P6/mmm (No. 191), 17 atoms in the conventional cell
Cell: a = 5.543 Å, c = 8.492 Å
Y ×2; neighbours 12 Rh at 2.98–3.28 Å, 6 B at 3.22 Å, 1 Y at 3.50 Å
B ×2; neighbours 6 Rh at 2.12 Å
B ×4; neighbours 6 Rh at 2.14 Å, 3 Y at 3.22 Å
Rh ×6; neighbours 4 B at 2.12–2.15 Å, 6 Rh at 2.77–2.85 Å, 2 Y at 2.98 Å
Rh ×3; neighbours 4 B at 2.14 Å, 6 Rh at 2.77–2.85 Å, 4 Y at 3.28 Å
Volume 225.9 Å³ per formula unit, formation energy −1011 kJ/mol
Same arrangement of atoms: Tb2Rh9B6, Ho2Rh9B6, Lu2Rh9B6, Dy2Rh9B6

### YbRh3B
Space group Pm-3m (No. 221), 5 atoms in the conventional cell
Cell: a = 4.135 Å
Yb ×1; neighbours 12 Rh at 2.92 Å, 6 Yb at 4.14 Å
B ×1; neighbours 6 Rh at 2.07 Å
Rh ×3; neighbours 2 B at 2.07 Å, 4 Yb at 2.92 Å, 8 Rh at 2.92 Å
Volume 70.7 Å³ per formula unit, formation energy −314 kJ/mol
Same arrangement of atoms: GdRh3B, PrRh3B, CeRh3B

### Rh17Zn15B6
Space group Pmm2 (No. 25), 38 atoms in the conventional cell
Cell: a = 2.861 Å, b = 11.077 Å, c = 14.778 Å
Zn ×1; neighbours 8 Rh at 2.59–2.66 Å, 2 Zn at 2.86 Å
Zn ×1; neighbours 8 Rh at 2.60–2.68 Å, 2 Zn at 2.86 Å
Zn ×2; neighbours 4 Zn at 2.59–2.96 Å, 8 Rh at 2.60–2.75 Å
Zn ×2; neighbours 6 Rh at 2.53–2.73 Å, 1 B at 2.57 Å, 6 Zn at 2.58–2.96 Å
Zn ×2; neighbours 8 Rh at 2.60–2.74 Å, 4 Zn at 2.64–2.86 Å
Zn ×2; neighbours 6 Zn at 2.54–2.93 Å, 6 Rh at 2.68–2.71 Å
Zn ×2; neighbours 1 B at 2.47 Å, 8 Rh at 2.57–2.73 Å, 3 Zn at 2.64–2.86 Å
Zn ×2; neighbours 1 B at 2.49 Å, 3 Zn at 2.54–2.86 Å, 8 Rh at 2.57–2.76 Å
Zn ×1; neighbours 10 Zn at 2.67–2.86 Å, 2 Rh at 2.68 Å
B ×1; neighbours 6 Rh at 2.16–2.19 Å, 2 Zn at 2.47 Å
B ×1; neighbours 6 Rh at 2.16–2.20 Å, 2 Zn at 2.49 Å
B ×2; neighbours 6 Rh at 2.12–2.22 Å, 1 Zn at 2.57 Å
B ×2; neighbours 6 Rh at 2.12–2.23 Å
Rh ×2; neighbours 2 B at 2.14 Å, 6 Zn at 2.53–2.67 Å, 6 Rh at 2.72–3.17 Å
Rh ×2; neighbours 2 B at 2.18 Å, 7 Zn at 2.61–2.68 Å, 5 Rh at 2.76–3.17 Å
Rh ×1; neighbours 2 B at 2.19 Å, 8 Zn at 2.73–2.74 Å, 4 Rh at 2.86–2.89 Å
Rh ×1; neighbours 2 B at 2.20 Å, 8 Zn at 2.71–2.76 Å, 4 Rh at 2.86–2.90 Å
Rh ×2; neighbours 2 B at 2.12 Å, 6 Zn at 2.59–2.74 Å, 5 Rh at 2.72–2.90 Å
Rh ×2; neighbours 2 B at 2.12 Å, 6 Zn at 2.59–2.68 Å, 5 Rh at 2.76–2.88 Å
Rh ×1; neighbours 4 B at 2.23 Å, 4 Zn at 2.75 Å, 6 Rh at 2.86–2.90 Å
Rh ×1; neighbours 4 B at 2.22 Å, 4 Zn at 2.73 Å, 6 Rh at 2.80–2.90 Å
Rh ×2; neighbours 2 B at 2.16 Å, 6 Zn at 2.57–2.68 Å, 6 Rh at 2.71–2.97 Å
Rh ×2; neighbours 2 B at 2.16 Å, 6 Zn at 2.57–2.66 Å, 6 Rh at 2.70–2.97 Å
Rh ×1; neighbours 8 Zn at 2.60 Å, 4 Rh at 2.78–2.86 Å
Volume 468.4 Å³ per formula unit, formation energy −1680 kJ/mol